## JFe5P3, J = Gd, Tb, Dy, Ho, Er and Tm, space group Pnma (No. 62) (computed, ±1.2 kcal/mol per atom)

compound: GdFe5P3, TbFe5P3, DyFe5P3, HoFe5P3, ErFe5P3, TmFe5P3
a (Å): 11.910, 11.878, 11.862, 11.855, 11.841, 11.831
b (Å): 3.667, 3.658, 3.651, 3.644, 3.639, 3.634
c (Å): 10.363, 10.325, 10.308, 10.298, 10.281, 10.266
formation energy from the elements (kcal/mol): -143, -145, -146, -146, -147, -146

---

## EFe6Ga6, E = Dy, Ho, Er and Tm, space group Immm (No. 71) (±0.05 eV per atom)

compound  a (Å)  b (Å)  c (Å)  E–Ga distance (Å)  formation energy (eV per formula unit)
DyFe6Ga6  5.018  8.480  8.635  2.83               -4.21
HoFe6Ga6  5.015  8.472  8.629  2.83               -4.22
ErFe6Ga6  5.011  8.463  8.623  2.82               -4.23
TmFe6Ga6  5.009  8.455  8.618  2.82               -4.20

---

## LFeO3, L = Sm, Eu, Dy, Er and Tm, space group Pnma (No. 62) (±3 kJ/mol per atom)

{"compound": "SmFeO3", "a (Å)": "5.607", "b (Å)": "7.658", "c (Å)": "5.359", "volume per formula unit (Å³)": "57.5", "L–O distance (Å)": "2.29", "formation energy from the elements (kJ/mol)": "−1359"}
{"compound": "EuFeO3", "a (Å)": "5.601", "b (Å)": "7.640", "c (Å)": "5.346", "volume per formula unit (Å³)": "57.2", "L–O distance (Å)": "2.28", "formation energy from the elements (kJ/mol)": "−1272"}
{"compound": "DyFeO3", "a (Å)": "5.596", "b (Å)": "7.594", "c (Å)": "5.270", "volume per formula unit (Å³)": "56.0", "L–O distance (Å)": "2.23", "formation energy from the elements (kJ/mol)": "−1376"}
{"compound": "ErFeO3", "a (Å)": "5.581", "b (Å)": "7.563", "c (Å)": "5.232", "volume per formula unit (Å³)": "55.2", "L–O distance (Å)": "2.21", "formation energy from the elements (kJ/mol)": "−1387"}
{"compound": "TmFeO3", "a (Å)": "5.570", "b (Å)": "7.550", "c (Å)": "5.216", "volume per formula unit (Å³)": "54.8", "L–O distance (Å)": "2.19", "formation energy from the elements (kJ/mol)": "−1383"}

---

## MGa3B4O12, M = Sm, Eu, Gd, Tb and Dy, space group R32 (No. 155)

| compound | a (Å) | c (Å) | M–O distance (Å) | formation energy (kJ/mol) |
| --- | --- | --- | --- | --- |
| SmGa3B4O12 | 9.451 | 7.446 | 2.36 | -5273 |
| EuGa3B4O12 | 9.446 | 7.436 | 2.35 | -5186 |
| GdGa3B4O12 | 9.440 | 7.426 | 2.34 | -5277 |
| TbGa3B4O12 | 9.430 | 7.415 | 2.33 | -5286 |
| DyGa3B4O12 | 9.424 | 7.406 | 2.33 | -5293 |

---

## TGaGe2O7, T = La, Pr, Nd, Sm, Eu, Gd, Tb and Dy, space group P2_1/c (No. 14) (±0.7 kcal/mol per atom)

compound   a (Å)  b (Å)  c (Å)   β (°)  volume per formula unit (Å³)  T–O distance (Å)  formation energy from the elements (kcal/mol)
LaGaGe2O7  7.296  6.615  12.938  117.5  138.5                         2.39              -644
PrGaGe2O7  7.221  6.585  12.851  117.4  135.6                         2.35              -641
NdGaGe2O7  7.203  6.575  12.819  117.5  134.6                         2.34              -642
SmGaGe2O7  7.170  6.557  12.765  117.5  133.0                         2.31              -641
EuGaGe2O7  7.151  6.553  12.743  117.5  132.4                         2.30              -620
GdGaGe2O7  7.134  6.545  12.716  117.6  131.6                         2.30              -642
TbGaGe2O7  7.115  6.538  12.685  117.6  130.7                         2.28              -643
DyGaGe2O7  7.113  6.533  12.661  117.8  130.1                         2.27              -644

---

## LGaO3, L = Dy, Ho, Er, Tm and Lu, space group P6_3cm (No. 185) (±0.03 eV/atom)

compound,a (Å),c (Å),volume per formula unit (Å³),L–O distance (Å),formation energy from the elements (eV/atom)
DyGaO3,6.040,11.616,61.2,2.26,-3.089
HoGaO3,6.015,11.599,60.6,2.25,-3.113
ErGaO3,5.991,11.592,60.1,2.24,-3.130
TmGaO3,5.963,11.590,59.5,2.23,-3.134
LuGaO3,5.919,11.580,58.6,2.21,-3.146